Relaxed crystal structures (computed, ±3 kJ/mol per atom)

### Rb2FeI4
Space group P2_1 (No. 4), 14 atoms in the conventional cell
Cell: a = 7.741 Å, b = 8.126 Å, c = 10.009 Å, β = 109.22 °
Rb ×2 at 0.7067 0.7226 0.0452
Rb ×2 at 0.7784 0.7195 0.5770
Fe ×2 at 0.2891 0.7512 0.2078
I ×2 at 0.1141 0.7747 0.9329
I ×2 at 0.0842 0.7659 0.3712
I ×2 at 0.4929 0.4833 0.2642
I ×2 at 0.4660 0.4916 0.7236
Volume 297.2 Å³ per formula unit, formation energy -785 kJ/mol

### Tb7FeI12
Space group R-3 (No. 148), 60 atoms in the conventional cell
Cell: a = 15.295 Å, c = 10.558 Å
Tb ×3 at 0.0000 0.0000 0.5000
Tb ×18 at 0.0439 0.1579 0.8588
Fe ×3 at 0.0000 0.0000 0.0000
I ×18 at 0.8673 0.0518 0.6612
I ×18 at 0.9035 0.6498 0.3288
Volume 713.0 Å³ per formula unit, formation energy -2619 kJ/mol